## Crystal structures (calculated, ±3 kJ/mol per atom)

KMgMn4O8
Space group P1 (No. 1), 14 atoms in the conventional cell
Cell: a = 3.071 Å, b = 7.179 Å, c = 7.339 Å, α = 91.39 °, β = 95.72 °, γ = 97.99 °
K ×1 at 0.4773 0.9248 0.0536; neighbours 9 O at 2.54–3.44 Å
Mg ×1 at 0.1084 0.2003 0.7553; neighbours 4 O at 1.87–1.97 Å
Mn ×1 at 0.7212 0.1596 0.4354; neighbours 5 O at 1.87–2.06 Å
Mn ×1 at 0.6953 0.5260 0.8322; neighbours 6 O at 1.85–2.40 Å
Mn ×1 at 0.3446 0.4987 0.1938; neighbours 6 O at 1.85–2.00 Å
Mn ×1 at 0.0831 0.8020 0.5158; neighbours 6 O at 1.89–2.37 Å
O ×1 at 0.4609 0.6708 0.3897; neighbours 3 Mn at 1.85–2.12 Å, 1 K at 3.10 Å
O ×1 at 0.8122 0.3567 0.2748; neighbours 3 Mn at 1.87–1.96 Å, 1 K at 3.44 Å
O ×1 at 0.1667 0.6705 0.7416; neighbours 3 Mn at 1.85–2.11 Å, 1 K at 2.89 Å
O ×1 at 0.6074 0.3166 0.6421; neighbours 2 Mg at 1.91–1.97 Å, 2 Mn at 1.96–2.00 Å
O ×1 at 0.1141 0.0149 0.3367; neighbours 3 Mn at 1.88–2.06 Å, 2 K at 2.56–2.71 Å
O ×1 at 0.2707 0.3609 0.9627; neighbours 1 Mg at 1.87 Å, 3 Mn at 1.92–2.40 Å, 1 K at 3.35 Å
O ×1 at 0.7685 0.9777 0.6346; neighbours 1 Mg at 1.93 Å, 3 Mn at 1.93–2.37 Å, 1 K at 3.30 Å
O ×1 at 0.8556 0.6318 0.0836; neighbours 3 Mn at 1.97–2.00 Å, 2 K at 2.54–2.67 Å
Volume 159.3 Å³ per formula unit, formation energy -2673 kJ/mol

KMg6MnO8
Space group P4/mmm (No. 123), 16 atoms in the conventional cell
Cell: a = 4.424 Å, c = 8.414 Å
K ×1 at 0.5000 0.5000 0.5000; neighbours 6 O at 2.21–2.37 Å
Mg ×1 at 0.0000 0.0000 0.0000; neighbours 6 O at 2.07–2.21 Å
Mg ×1 at 0.0000 0.0000 0.5000; neighbours 6 O at 2.13–2.21 Å
Mg ×4 at 0.5000 0.0000 0.2557; neighbours 6 O at 2.06–2.23 Å
Mn ×1 at 0.5000 0.5000 0.0000; neighbours 6 O at 1.83–2.21 Å
O ×2 at 0.5000 0.5000 0.2178; neighbours 1 Mn at 1.83 Å, 4 Mg at 2.23 Å, 1 K at 2.37 Å
O ×2 at 0.0000 0.0000 0.2464; neighbours 6 Mg at 2.07–2.21 Å
O ×2 at 0.5000 0.0000 0.0000; neighbours 4 Mg at 2.15–2.21 Å, 2 Mn at 2.21 Å
O ×2 at 0.5000 0.0000 0.5000; neighbours 4 Mg at 2.06–2.21 Å, 2 K at 2.21 Å
Volume 164.6 Å³ per formula unit, formation energy -3949 kJ/mol
Same arrangement of atoms: Mg6CdCuO8, SrMg6ZnO8, Mg6FeNbO8, SrMg6FeO8

KMgMn2O4
Space group P-1 (No. 2), 8 atoms in the conventional cell
Cell: a = 3.148 Å, b = 5.429 Å, c = 5.536 Å, α = 106.23 °, β = 92.81 °, γ = 92.35 °
K ×1 at 0.5000 0.5000 0.0000; neighbours 6 O at 2.43–2.49 Å
Mg ×1 at 0.0000 0.5000 0.5000; neighbours 6 O at 2.16–2.28 Å
Mn ×1 at 0.0000 0.0000 0.0000; neighbours 6 O at 2.22–2.46 Å
Mn ×1 at 0.5000 0.0000 0.5000; neighbours 6 O at 1.92–2.26 Å
O ×2 at 0.4906 0.2366 0.2892; neighbours 3 Mn at 1.96–2.46 Å, 2 Mg at 2.16–2.28 Å, 1 K at 2.43 Å
O ×2 at 0.9614 0.2093 0.7080; neighbours 3 Mn at 1.92–2.26 Å, 1 Mg at 2.20 Å, 2 K at 2.46–2.49 Å
Volume 90.6 Å³ per formula unit, formation energy -1638 kJ/mol

KMgMn16O32
Space group P2/m (No. 10), 50 atoms in the conventional cell
Cell: a = 9.649 Å, b = 5.698 Å, c = 10.202 Å, β = 90.64 °
K ×1 at 0.0000 0.0000 0.5000; neighbours 10 O at 2.93–2.99 Å
Mg ×1 at 0.5000 0.0000 0.5000; neighbours 6 O at 1.91–2.03 Å
Mn ×2 at 0.6676 0.5000 0.6475; neighbours 6 O at 1.96–2.08 Å
Mn ×2 at 0.6829 0.0000 0.6681; neighbours 6 O at 1.84–2.14 Å, 2 Mn at 2.80 Å
Mn ×2 at 0.8490 0.5000 0.1611; neighbours 6 O at 1.88–1.93 Å
Mn ×2 at 0.8492 0.0000 0.1610; neighbours 6 O at 1.86–1.91 Å
Mn ×4 at 0.1701 0.7476 0.1410; neighbours 6 O at 1.87–1.93 Å, 1 Mn at 2.80 Å
Mn ×4 at 0.3350 0.7483 0.6696; neighbours 6 O at 1.88–1.99 Å
O ×4 at 0.4610 0.7651 0.3551; neighbours 3 Mn at 1.94–1.99 Å, 1 Mg at 2.03 Å
O ×4 at 0.1733 0.7515 0.9561; neighbours 3 Mn at 1.86–1.89 Å
O ×2 at 0.9565 0.0000 0.8522; neighbours 3 Mn at 1.88 Å
O ×2 at 0.9573 0.5000 0.8545; neighbours 3 Mn at 1.87 Å
O ×2 at 0.6926 0.0000 0.4583; neighbours 1 Mg at 1.91 Å, 3 Mn at 1.95–2.14 Å, 1 K at 2.99 Å
O ×2 at 0.6819 0.5000 0.4511; neighbours 3 Mn at 1.88–2.01 Å
O ×2 at 0.2982 0.5000 0.1510; neighbours 3 Mn at 1.88–2.08 Å
O ×2 at 0.3010 0.0000 0.1520; neighbours 3 Mn at 1.84–1.92 Å
O ×2 at 0.3414 0.0000 0.7911; neighbours 3 Mn at 1.90 Å
O ×2 at 0.3436 0.5000 0.7926; neighbours 3 Mn at 1.89–1.92 Å
O ×4 at 0.8055 0.7523 0.6709; neighbours 3 Mn at 1.84–1.97 Å, 1 K at 2.94 Å
O ×4 at 0.8558 0.7515 0.2870; neighbours 3 Mn at 1.90–1.93 Å, 1 K at 2.93 Å
Volume 560.9 Å³ per formula unit, formation energy -9113 kJ/mol

KMg6MnO8
Space group Amm2 (No. 38), 32 atoms in the conventional cell
Cell: a = 8.682 Å, b = 6.221 Å, c = 6.134 Å
K ×2 at 0.5000 0.0000 0.4632; neighbours 8 O at 2.19–3.52 Å
Mg ×2 at 0.0000 0.0000 0.0064; neighbours 6 O at 2.18 Å
Mg ×2 at 0.0000 0.0000 0.5028; neighbours 6 O at 1.95–2.19 Å
Mg ×8 at 0.7610 0.7537 0.7507; neighbours 6 O at 2.08–2.28 Å
Mn ×2 at 0.5000 0.0000 0.9628; neighbours 6 O at 1.82–2.55 Å
O ×4 at 0.7488 0.0000 0.0109; neighbours 5 Mg at 2.16–2.22 Å, 1 Mn at 2.18 Å, 1 K at 3.52 Å
O ×4 at 0.7755 0.0000 0.5052; neighbours 5 Mg at 1.95–2.22 Å, 1 K at 2.41 Å
O ×4 at 0.5000 0.7874 0.7583; neighbours 2 Mn at 1.82–2.55 Å, 2 K at 2.19–2.24 Å, 2 Mg at 2.28 Å
O ×4 at 0.0000 0.2512 0.2557; neighbours 6 Mg at 2.08–2.19 Å
Volume 165.7 Å³ per formula unit, formation energy -3897 kJ/mol

K4MgMn4O8
Space group Pm (No. 6), 17 atoms in the conventional cell
Cell: a = 6.732 Å, b = 3.003 Å, c = 12.448 Å, β = 95.66 °
K ×1 at 0.3315 0.0000 0.9152; neighbours 6 O at 2.50–3.53 Å
K ×1 at 0.1696 0.0000 0.3394; neighbours 5 O at 2.62–2.75 Å
K ×1 at 0.5683 0.5000 0.1751; neighbours 6 O at 2.72–3.34 Å
K ×1 at 0.9981 0.5000 0.6405; neighbours 7 O at 2.59–3.54 Å
Mg ×1 at 0.5640 0.0000 0.7222; neighbours 4 O at 1.97 Å
Mn ×1 at 0.8313 0.0000 0.9090; neighbours 5 O at 2.03–2.25 Å
Mn ×1 at 0.0415 0.5000 0.0881; neighbours 5 O at 1.97–2.07 Å
Mn ×1 at 0.4458 0.5000 0.5496; neighbours 5 O at 2.07–2.21 Å
Mn ×1 at 0.7068 0.0000 0.4190; neighbours 5 O at 1.94–2.07 Å
O ×1 at 0.6256 0.5000 0.8220; neighbours 2 Mg at 1.97 Å, 2 Mn at 2.25 Å, 3 K at 2.82–3.54 Å
O ×1 at 0.2255 0.0000 0.1237; neighbours 2 Mn at 1.97 Å, 4 K at 2.75–2.77 Å
O ×1 at 0.3090 0.0000 0.6306; neighbours 1 Mg at 1.97 Å, 2 Mn at 2.07 Å, 3 K at 2.59–3.53 Å
O ×1 at 0.8826 0.5000 0.4006; neighbours 2 Mn at 1.94 Å, 4 K at 2.62–3.34 Å
O ×1 at 0.0356 0.5000 0.9215; neighbours 3 Mn at 2.03–2.07 Å, 3 K at 2.50–3.48 Å
O ×1 at 0.8447 0.0000 0.0844; neighbours 3 Mn at 2.00–2.18 Å, 2 K at 2.72 Å
O ×1 at 0.5069 0.5000 0.3900; neighbours 3 Mn at 2.02–2.07 Å, 3 K at 2.74 Å
O ×1 at 0.6839 0.0000 0.5835; neighbours 1 Mg at 1.98 Å, 3 Mn at 2.07–2.21 Å, 2 K at 2.63 Å
Volume 250.4 Å³ per formula unit, formation energy -3116 kJ/mol

KMgMn4O8
Space group P1 (No. 1), 14 atoms in the conventional cell
Cell: a = 3.030 Å, b = 7.342 Å, c = 7.436 Å, α = 87.14 °, β = 80.57 °, γ = 79.42 °
K ×1 at 0.4537 0.9962 0.0056; neighbours 10 O at 2.82–3.52 Å
Mg ×1 at 0.5956 0.5018 0.5076; neighbours 6 O at 1.95–2.11 Å
Mn ×1 at 0.9353 0.8328 0.4962; neighbours 6 O at 1.85–2.04 Å, 1 Mn at 2.81 Å
Mn ×1 at 0.5899 0.5321 0.1631; neighbours 6 O at 1.88–2.46 Å
Mn ×1 at 0.2458 0.4607 0.8436; neighbours 5 O at 1.90–2.08 Å
Mn ×1 at 0.2413 0.1720 0.4903; neighbours 6 O at 1.91–2.31 Å, 1 Mn at 2.81 Å
O ×1 at 0.5360 0.2792 0.6567; neighbours 3 Mn at 1.91–2.31 Å, 1 Mg at 1.95 Å, 1 K at 3.25 Å
O ×1 at 0.9686 0.6136 0.6527; neighbours 2 Mn at 1.94–1.97 Å, 2 Mg at 1.99–2.07 Å
O ×1 at 0.1931 0.4014 0.3424; neighbours 3 Mn at 1.96–2.46 Å, 2 Mg at 2.05–2.11 Å
O ×1 at 0.5167 0.7293 0.3553; neighbours 3 Mn at 1.94–2.04 Å, 1 Mg at 1.97 Å, 1 K at 3.19 Å
O ×1 at 0.3188 0.9369 0.6239; neighbours 3 Mn at 1.90–1.99 Å, 2 K at 3.00–3.52 Å
O ×1 at 0.0471 0.6458 0.0239; neighbours 3 Mn at 1.89–2.11 Å, 2 K at 2.87–3.04 Å
O ×1 at 0.9065 0.0482 0.3547; neighbours 3 Mn at 1.85–2.16 Å, 2 K at 2.84–3.20 Å
O ×1 at 0.7016 0.3500 0.9840; neighbours 3 Mn at 1.88–2.08 Å, 2 K at 2.82–3.14 Å
Volume 160.4 Å³ per formula unit, formation energy -2784 kJ/mol

K4MgMn4O8
Space group P1 (No. 1), 17 atoms in the conventional cell
Cell: a = 3.046 Å, b = 6.751 Å, c = 12.687 Å, α = 95.29 °, β = 96.22 °, γ = 90.35 °
K ×1 at 0.9307 0.6794 0.0798; neighbours 4 O at 2.49–2.77 Å
K ×1 at 0.7449 0.8250 0.6552; neighbours 6 O at 2.61–3.53 Å
K ×1 at 0.3231 0.4349 0.8216; neighbours 6 O at 2.71–3.37 Å
K ×1 at 0.1183 0.9992 0.3711; neighbours 5 O at 2.60–2.92 Å
Mg ×1 at 0.5749 0.4348 0.2821; neighbours 4 O at 1.91–2.01 Å
Mn ×1 at 0.9435 0.1642 0.0815; neighbours 4 O at 1.96–2.18 Å
Mn ×1 at 0.3604 0.9616 0.9040; neighbours 5 O at 1.98–2.10 Å
Mn ×1 at 0.1540 0.5454 0.4526; neighbours 5 O at 2.07–2.21 Å
Mn ×1 at 0.7132 0.2898 0.5831; neighbours 5 O at 1.95–2.06 Å
O ×1 at 0.0345 0.3865 0.1923; neighbours 2 Mg at 1.91 Å, 1 Mn at 1.96 Å, 1 K at 2.54 Å
O ×1 at 0.8441 0.7784 0.8718; neighbours 2 Mn at 1.98 Å, 4 K at 2.77–2.81 Å
O ×1 at 0.6209 0.6878 0.3785; neighbours 1 Mg at 2.00 Å, 2 Mn at 2.07 Å, 3 K at 2.60–3.53 Å
O ×1 at 0.2197 0.1147 0.6004; neighbours 2 Mn at 1.95 Å, 4 K at 2.61–3.37 Å
O ×1 at 0.4360 0.9717 0.0707; neighbours 3 Mn at 2.00–2.10 Å, 2 K at 2.49–2.51 Å
O ×1 at 0.8640 0.1562 0.9085; neighbours 3 Mn at 2.01–2.18 Å, 2 K at 2.72–2.74 Å
O ×1 at 0.2271 0.4878 0.6114; neighbours 3 Mn at 2.03–2.07 Å, 3 K at 2.71–2.76 Å
O ×1 at 0.6406 0.3119 0.4211; neighbours 1 Mg at 2.01 Å, 3 Mn at 2.06–2.21 Å, 2 K at 2.62–2.64 Å
Volume 258.2 Å³ per formula unit, formation energy -3120 kJ/mol